Relaxed crystal structures (calculated, ±0.05 eV per atom)

### Li6TeO6
Space group R-3 (No. 148), 39 atoms in the conventional cell
Cell: a = 7.863 Å, c = 6.919 Å
Li ×18 at 0.9723 0.2409 0.3267
Te ×3 at 0.0000 0.0000 0.0000
O ×18 at 0.7305 0.1731 0.4924
Volume 123.5 Å³ per formula unit, formation energy -26.60 eV per formula unit

---

### Ce6Ni4Si
Space group P6_3/m (No. 176), 22 atoms in the conventional cell
Cell: a = 11.039 Å, c = 4.709 Å
Ce ×6 at 0.2495 0.0264 0.2500
Ce ×6 at 0.1358 0.6115 0.2500
Si ×2 at 0.6667 0.3333 0.2500
Ni ×6 at 0.4389 0.3021 0.2500
Ni ×2 at 0.0000 0.0000 0.0000
Volume 248.4 Å³ per formula unit, formation energy -4.06 eV per formula unit

---

### Re2Si
Space group P2_1/c (No. 14), 24 atoms in the conventional cell
Cell: a = 6.455 Å, b = 9.660 Å, c = 5.400 Å, β = 97.54 °
Re ×4 at 0.9971 0.0469 0.7716
Re ×4 at 0.1520 0.2108 0.4381
Re ×4 at 0.6407 0.5512 0.3808
Re ×4 at 0.2093 0.6947 0.3812
Si ×4 at 0.4746 0.2987 0.2731
Si ×4 at 0.6857 0.0253 0.4369
Volume 41.7 Å³ per formula unit, formation energy -0.08 eV per formula unit

---

### Sm3Co6Sn5
Space group Immm (No. 71), 28 atoms in the conventional cell
Cell: a = 4.301 Å, b = 9.696 Å, c = 12.409 Å
Sm ×4 at 0.0000 0.5000 0.8155
Sm ×2 at 0.0000 0.5000 0.5000
Co ×8 at 0.5000 0.2743 0.1078
Co ×4 at 0.0000 0.7022 0.0000
Sn ×8 at 0.5000 0.6589 0.3226
Sn ×2 at 0.5000 0.5000 0.0000
Volume 258.7 Å³ per formula unit, formation energy -6.36 eV per formula unit